Mixtures of solids and their lowest-energy products at 0 K (computed)

2 Mn3N2 + 2 U ⟶ Mn + Mn4N + MnU2N3   -5.34 ± 1 eV
SnF4 + TbF3: no products of lower energy found
Ho2O3 + Rb2O ⟶ 2 RbHoO2   -1.28 ± 0.13 eV
PCl3 + GdCl3: no products of lower energy found
PmN + Be: no products of lower energy found
NbCl5 + AgCl: no products of lower energy found
3 ReF7 + Ir ⟶ IrF3 + 3 ReF6   -2.58 ± 0.5 eV
NaI + CrI3: no products of lower energy found
2 FeBr3 + 3 Mn ⟶ 2 Fe + 3 MnBr2   -6.67 ± 0.2 eV
CaSe + Sn: no products of lower energy found


NdBr3 + Tc: no products of lower energy found
CaCl2 + FeCl2: no products of lower energy found


MnO2 + Pu = Mn + PuO2
Formation energies (eV): MnO2 −5.495820; Pu 0.000000; Mn 0.000000; PuO2 −10.820910.
ΔE = 1×(0.000000) + 1×(−10.820910) − 1×(−5.495820) − 1×(0.000000) ≈ −5.33 ± 0.08 eV

HfF4 + 2 Ba = Hf + 2 BaF2
Formation energies (eV): HfF4 −20.12; Ba 0.00; Hf 0.00; BaF2 −12.58.
ΔE = 1×(0.00) + 2×(−12.58) − 1×(−20.12) − 2×(0.00) = −5.04 ± 0.14 eV